Relaxed crystal structures (computed, machine-learned potential, ±5 kJ/mol per atom)

Pm2RhZn
Space group Fm-3m (No. 225), 16 atoms in the conventional cell
Cell: a = 7.066 Å
Pm ×8 at 0.7500 0.7500 0.2500; neighbours 4 Rh at 3.06 Å, 4 Zn at 3.06 Å, 6 Pm at 3.53 Å
Zn ×4 at 0.0000 0.0000 0.0000; neighbours 8 Pm at 3.06 Å
Rh ×4 at 0.0000 0.5000 0.0000; neighbours 8 Pm at 3.06 Å
Volume 88.2 Å³ per formula unit, formation energy -195 kJ/mol
Same arrangement of atoms: MgEu2Tl, LiYb2In, BeOs2Si, MgAc2Tl

Mn2FeO3
Space group P2 (No. 3), 12 atoms in the conventional cell
Cell: a = 5.392 Å, b = 3.088 Å, c = 7.588 Å, β = 90.81 °
Mn ×2 at 0.6671 0.9981 0.1639; neighbours 6 O at 2.16–2.23 Å
Mn ×1 at 0.5000 0.4819 0.5000; neighbours 6 O at 2.19–2.24 Å
Mn ×1 at 0.0000 0.9997 0.5000; neighbours 6 O at 2.18–2.21 Å
Fe ×2 at 0.1655 0.5097 0.1665; neighbours 6 O at 2.06–2.29 Å
O ×2 at 0.3265 0.9730 0.3275; neighbours 2 Fe at 2.06–2.23 Å, 4 Mn at 2.20–2.24 Å
O ×2 at 0.8298 0.4967 0.3343; neighbours 5 Mn at 2.18 Å, 1 Fe at 2.23 Å
O ×1 at 0.5000 0.5033 0.0000; neighbours 4 Mn at 2.16–2.18 Å, 2 Fe at 2.22 Å
O ×1 at 0.0000 0.0603 0.0000; neighbours 4 Fe at 2.07–2.29 Å, 2 Mn at 2.21 Å
Volume 63.2 Å³ per formula unit, formation energy -1051 kJ/mol

Relaxed crystal structures (±1.2 kcal/mol per atom)

Cr3Ru
Space group Cmmm (No. 65), 8 atoms in the conventional cell
Cell: a = 2.896 Å, b = 4.227 Å, c = 8.176 Å
Cr ×4 at 0.0000 0.0000 0.7429; neighbours 10 Cr at 2.46–2.90 Å, 4 Ru at 2.55–2.98 Å
Cr ×2 at 0.0000 0.5000 0.5000; neighbours 14 Cr at 2.46–2.90 Å
Ru ×2 at 0.0000 0.5000 0.0000; neighbours 8 Cr at 2.55–2.98 Å, 6 Ru at 2.56–2.90 Å
Volume 50.0 Å³ per formula unit, formation energy 13 kcal/mol

---

Li3PrBi2
Space group P-3m1 (No. 164), 6 atoms in the conventional cell
Cell: a = 4.631 Å, c = 7.387 Å
Li ×2 at 0.6667 0.3333 0.6475; neighbours 4 Bi at 2.77–2.91 Å, 3 Li at 2.89 Å, 3 Pr at 3.73 Å
Li ×1 at 0.0000 0.0000 0.5000; neighbours 6 Li at 2.89 Å, 6 Bi at 3.23 Å, 2 Pr at 3.69 Å
Pr ×1 at 0.0000 0.0000 0.0000; neighbours 6 Bi at 3.27 Å, 8 Li at 3.69–3.73 Å, 6 Pr at 4.63 Å
Bi ×2 at 0.6667 0.3333 0.2542; neighbours 7 Li at 2.77–3.23 Å, 3 Pr at 3.27 Å
Volume 137.2 Å³ per formula unit, formation energy −118 kcal/mol

---

ZnC8N6
Space group Pmna (No. 53), 30 atoms in the conventional cell
Cell: a = 7.489 Å, b = 5.291 Å, c = 10.425 Å
Zn ×2 at 0.0000 0.5000 0.5000; neighbours 6 N at 2.12–2.17 Å
C ×4 at 0.5000 0.1156 0.7492; neighbours 1 N at 1.16 Å, 1 C at 1.40 Å
C ×4 at 0.5000 0.9208 0.6579; neighbours 3 C at 1.40 Å
C ×8 at 0.6599 0.8132 0.6151; neighbours 1 N at 1.16 Å, 1 C at 1.40 Å
N ×8 at 0.7906 0.7221 0.5774; neighbours 1 C at 1.16 Å, 1 Zn at 2.12 Å
N ×4 at 0.5000 0.2751 0.8256; neighbours 1 C at 1.16 Å, 1 Zn at 2.17 Å
Volume 206.5 Å³ per formula unit, formation energy 136 kcal/mol

---

Mg14MnBi
Space group P-6m2 (No. 187), 16 atoms in the conventional cell
Cell: a = 6.348 Å, c = 10.295 Å
Mg ×3 at 0.9982 0.4991 0.0000; neighbours 10 Mg at 3.09–3.19 Å, 2 Mn at 3.17 Å
Mg ×3 at 0.9992 0.4996 0.5000; neighbours 10 Mg at 3.15–3.24 Å, 2 Bi at 3.17 Å
Mg ×6 at 0.1663 0.8337 0.2412; neighbours 1 Mn at 3.08 Å, 10 Mg at 3.09–3.24 Å, 1 Bi at 3.23 Å
Mg ×2 at 0.6667 0.3333 0.2507; neighbours 12 Mg at 3.15–3.18 Å
Mn ×1 at 0.0000 0.0000 0.0000; neighbours 12 Mg at 3.08–3.17 Å
Bi ×1 at 0.0000 0.0000 0.5000; neighbours 12 Mg at 3.17–3.23 Å
Volume 359.3 Å³ per formula unit, formation energy 1 kcal/mol